Relaxed crystal structures (calculated, ±0.05 eV/atom)

SmAu2Ga
Space group Fm-3m (No. 225), 16 atoms in the conventional cell
Cell: a = 6.820 Å
Sm ×4 at 0.5000 0.5000 0.5000; neighbours 8 Au at 2.95 Å, 6 Ga at 3.41 Å, 12 Sm at 4.82 Å
Ga ×4 at 0.0000 0.0000 0.0000; neighbours 8 Au at 2.95 Å, 6 Sm at 3.41 Å
Au ×8 at 0.7500 0.7500 0.2500; neighbours 4 Ga at 2.95 Å, 4 Sm at 2.95 Å
Volume 79.3 Å³ per formula unit, formation energy -0.612 eV/atom

K2MoO3F4
Space group P2_1/c (No. 14), 40 atoms in the conventional cell
Cell: a = 6.151 Å, b = 6.125 Å, c = 18.034 Å, β = 92.64 °
K ×4 at 0.2879 0.7835 0.8902; neighbours 4 F at 2.55–2.71 Å, 4 O at 2.72–3.30 Å
K ×4 at 0.7500 0.8052 0.7503; neighbours 8 F at 2.64–3.41 Å, 2 O at 2.93–3.44 Å
Mo ×4 at 0.2236 0.7819 0.6298; neighbours 2 O at 1.70 Å, 4 F at 1.93–2.07 Å
O ×4 at 0.2962 0.7699 0.5399; neighbours 1 Mo at 1.70 Å, 1 K at 2.72 Å
O ×4 at 0.0012 0.9493 0.6253; neighbours 1 Mo at 1.71 Å, 3 K at 2.72–3.44 Å
O ×4 at 0.7175 0.8050 0.9917; neighbours 2 K at 3.15–3.30 Å
F ×4 at 0.1840 0.7534 0.7431; neighbours 1 Mo at 2.07 Å, 4 K at 2.70–3.41 Å
F ×4 at 0.4750 0.5809 0.6633; neighbours 1 Mo at 2.05 Å, 3 K at 2.55–2.72 Å
F ×4 at 0.4308 0.0069 0.6614; neighbours 1 Mo at 1.94 Å, 3 K at 2.62–2.77 Å
F ×4 at 0.0632 0.5106 0.6287; neighbours 1 Mo at 1.93 Å, 2 K at 2.58–2.73 Å
Volume 169.7 Å³ per formula unit, formation energy -2.190 eV/atom

N2
Space group Imma (No. 74), 4 atoms in the conventional cell
Cell: a = 2.143 Å, b = 5.631 Å, c = 3.489 Å
N ×4 at 0.5000 0.2500 0.6423; neighbours 2 N at 1.31 Å
Volume 21.1 Å³ per formula unit, formation energy 1.392 eV/atom

Na3LiCuCPO7
Space group P2_1 (No. 4), 28 atoms in the conventional cell
Cell: a = 5.029 Å, b = 6.330 Å, c = 9.776 Å, β = 90.89 °
Na ×2 at 0.2538 0.2345 0.4078; neighbours 6 O at 2.35–2.66 Å
Na ×2 at 0.7224 0.5281 0.2735; neighbours 6 O at 2.24–2.60 Å
Na ×2 at 0.7241 0.9952 0.2467; neighbours 7 O at 2.26–2.81 Å
Li ×2 at 0.5828 0.4523 0.0178; neighbours 5 O at 1.94–2.11 Å
Cu ×2 at 0.2061 0.7418 0.1767; neighbours 3 O at 1.96–2.28 Å
P ×2 at 0.1606 0.2583 0.0946; neighbours 4 O at 1.52–1.55 Å
C ×2 at 0.2391 0.7528 0.4584; neighbours 3 O at 1.28 Å
O ×2 at 0.7702 0.2461 0.4099; neighbours 1 C at 1.29 Å, 4 Na at 2.24–2.60 Å
O ×2 at 0.0214 0.7425 0.3881; neighbours 1 C at 1.29 Å, 1 Cu at 2.28 Å, 3 Na at 2.30–2.58 Å
O ×2 at 0.4643 0.7727 0.4002; neighbours 1 C at 1.28 Å, 3 Na at 2.35–2.45 Å
O ×2 at 0.3018 0.4410 0.1730; neighbours 1 P at 1.55 Å, 1 Cu at 1.96 Å, 1 Li at 2.09 Å, 2 Na at 2.38–2.66 Å
O ×2 at 0.2540 0.0530 0.1674; neighbours 1 P at 1.55 Å, 1 Cu at 1.99 Å, 1 Li at 2.10 Å, 3 Na at 2.50–2.81 Å
O ×2 at 0.7283 0.7541 0.0518; neighbours 1 P at 1.54 Å, 2 Li at 2.07–2.11 Å, 2 Na at 2.44–2.60 Å
O ×2 at 0.8602 0.2806 0.1005; neighbours 1 P at 1.52 Å, 1 Li at 1.94 Å, 2 Na at 2.41 Å
Volume 155.6 Å³ per formula unit, formation energy -2.063 eV/atom

CrMn4Co10Ge5
Space group R-3m (No. 166), 60 atoms in the conventional cell
Cell: a = 4.051 Å, c = 49.612 Å
Mn ×6 at 0.3333 0.6667 0.2667; neighbours 8 Co at 2.48 Å, 6 Ge at 2.87 Å
Mn ×6 at 0.0000 0.0000 0.2000; neighbours 8 Co at 2.48 Å, 6 Ge at 2.86 Å
Cr ×3 at 0.6667 0.3333 0.3333; neighbours 8 Co at 2.47 Å, 6 Ge at 2.86 Å
Co ×6 at 0.0000 0.0000 0.0498; neighbours 1 Cr at 2.47 Å, 4 Ge at 2.48–2.49 Å, 3 Mn at 2.48 Å, 6 Co at 2.87 Å
Co ×6 at 0.6667 0.3333 0.1834; neighbours 4 Ge at 2.47 Å, 4 Mn at 2.48 Å, 6 Co at 2.86 Å
Co ×6 at 0.3333 0.6667 0.1167; neighbours 4 Ge at 2.48 Å, 4 Mn at 2.48 Å, 6 Co at 2.86 Å
Co ×6 at 0.3333 0.6667 0.3169; neighbours 4 Ge at 2.46–2.48 Å, 3 Cr at 2.48 Å, 1 Mn at 2.49 Å, 6 Co at 2.85–2.87 Å
Co ×6 at 0.0000 0.0000 0.2501; neighbours 4 Mn at 2.48 Å, 4 Ge at 2.48 Å, 6 Co at 2.87 Å
Ge ×6 at 0.6667 0.3333 0.0332; neighbours 8 Co at 2.46–2.48 Å, 3 Cr at 2.86 Å, 3 Mn at 2.87 Å
Ge ×3 at 0.3333 0.6667 0.1667; neighbours 8 Co at 2.48 Å, 6 Mn at 2.87 Å
Ge ×6 at 0.0000 0.0000 0.1001; neighbours 8 Co at 2.47–2.49 Å, 6 Mn at 2.86 Å
Volume 235.0 Å³ per formula unit, formation energy -0.265 eV/atom

MgTi
Space group P4/mmm (No. 123), 8 atoms in the conventional cell
Cell: a = 4.301 Å, c = 8.362 Å
Mg ×2 at 0.0000 0.0000 0.2425; neighbours 8 Ti at 2.96–3.04 Å, 4 Mg at 3.04 Å
Mg ×2 at 0.0000 0.5000 0.5000; neighbours 8 Mg at 3.04 Å, 4 Ti at 3.13 Å
Ti ×2 at 0.0000 0.5000 0.0000; neighbours 8 Ti at 2.88–3.04 Å, 4 Mg at 2.96 Å
Ti ×2 at 0.5000 0.5000 0.2283; neighbours 5 Ti at 2.88–3.82 Å, 8 Mg at 3.04–3.13 Å
Volume 38.7 Å³ per formula unit, formation energy 0.132 eV/atom

* * *

Relaxed crystal structures (±0.05 eV per atom)

Sm2Au
Space group Pnma (No. 62), 12 atoms in the conventional cell
Cell: a = 7.092 Å, b = 4.941 Å, c = 9.107 Å
Sm ×4 at 0.3440 0.7500 0.4196; neighbours 5 Au at 2.96–4.15 Å, 12 Sm at 3.48–4.94 Å
Sm ×4 at 0.9860 0.7500 0.6809; neighbours 5 Au at 3.02–3.62 Å, 12 Sm at 3.48–4.94 Å
Au ×4 at 0.7600 0.7500 0.3994; neighbours 10 Sm at 2.96–4.15 Å
Volume 79.8 Å³ per formula unit, formation energy -1.73 eV per formula unit

SmAuSn
Space group P6_3mc (No. 186), 6 atoms in the conventional cell
Cell: a = 4.654 Å, c = 7.454 Å
Sm ×2 at 0.0000 0.0000 0.4802; neighbours 6 Au at 3.04–3.54 Å, 6 Sn at 3.15–3.40 Å, 8 Sm at 3.73–4.65 Å
Sn ×2 at 0.3333 0.6667 0.7005; neighbours 4 Au at 2.77–3.07 Å, 6 Sm at 3.15–3.40 Å
Au ×2 at 0.6667 0.3333 0.7893; neighbours 4 Sn at 2.77–3.07 Å, 6 Sm at 3.04–3.54 Å
Volume 69.9 Å³ per formula unit, formation energy -2.81 eV per formula unit

SmAu2Sn
Space group Fm-3m (No. 225), 16 atoms in the conventional cell
Cell: a = 6.979 Å
Sm ×4 at 0.0000 0.5000 0.5000; neighbours 8 Au at 3.02 Å, 6 Sn at 3.49 Å, 12 Sm at 4.93 Å
Sn ×4 at 0.0000 0.0000 0.5000; neighbours 8 Au at 3.02 Å, 6 Sm at 3.49 Å
Au ×8 at 0.7500 0.7500 0.2500; neighbours 4 Sn at 3.02 Å, 4 Sm at 3.02 Å
Volume 85.0 Å³ per formula unit, formation energy -2.75 eV per formula unit

* * *

Crystal structures of Sr3Au8Sn3 (±9 kJ/mol)

1) Pnnm, 312.4 Å³ per formula unit, energy above the lowest 0.0 kJ/mol
   Sr: 11 Au at 3.22–3.66 Å, 5 Sn at 3.29–3.59 Å, 3 Sr at 4.28–4.63 Å
   Sr: 12 Au at 3.21–3.70 Å, 4 Sn at 3.69 Å, 4 Sr at 4.28–4.63 Å
   Sn: 5 Au at 2.68–2.84 Å, 5 Sr at 3.29–3.69 Å
   Sn: 8 Au at 2.76–3.01 Å, 4 Sr at 3.59 Å
   Au: 5 Au at 2.80–2.96 Å, 3 Sn at 2.84–3.01 Å, 4 Sr at 3.29–3.70 Å
   Au: 3 Sn at 2.69–2.76 Å, 3 Au at 2.94–3.16 Å, 4 Sr at 3.21–3.64 Å
   Au: 2 Sn at 2.77–2.81 Å, 4 Au at 2.80–2.96 Å, 4 Sr at 3.22–3.66 Å
   Au: 1 Sn at 2.68 Å, 4 Au at 2.80–3.16 Å, 5 Sr at 3.32–3.62 Å

2) C2/m, 313.3 Å³ per formula unit, energy above the lowest 10.3 kJ/mol
   Sr: 11 Au at 3.19–3.81 Å, 5 Sn at 3.39–3.64 Å, 3 Sr at 4.23–4.65 Å
   Sr: 12 Au at 3.17–3.76 Å, 4 Sn at 3.64 Å, 4 Sr at 4.23–4.65 Å
   Sn: 8 Au at 2.78–2.98 Å, 4 Sr at 3.64 Å
   Sn: 5 Au at 2.68–2.80 Å, 5 Sr at 3.39–3.64 Å
   Au: 5 Au at 2.75–3.19 Å, 1 Sn at 2.79 Å, 4 Sr at 3.17–3.44 Å
   Au: 4 Sn at 2.72–2.80 Å, 2 Au at 2.95 Å, 4 Sr at 3.33–3.81 Å
   Au: 3 Sn at 2.80–2.98 Å, 5 Au at 2.84–2.96 Å, 4 Sr at 3.27–3.76 Å
   Au: 1 Sn at 2.68 Å, 4 Au at 2.75–3.19 Å, 5 Sr at 3.23–3.44 Å

* * *

Crystal structures of NiAuSn2 (±7 meV/atom)

1) P-3m1, 76.2 Å³ per formula unit, energy above the lowest 0 meV/atom; a = 4.096 Å, c = 5.244 Å
   Ni (0.000, 0.000, 0.000): 6 Sn at 2.62 Å, 2 Au at 2.62 Å
   Sn (0.333, 0.667, 0.214): 3 Ni at 2.62 Å, 3 Au at 2.80 Å, 3 Sn at 3.26 Å
   Au (0.000, 0.000, 0.500): 2 Ni at 2.62 Å, 6 Sn at 2.80 Å

2) P-6m2, 74.7 Å³ per formula unit, energy above the lowest 258 meV/atom; a = 3.269 Å, c = 8.071 Å
   Ni (0.000, 0.000, 0.000): 6 Sn at 2.64 Å
   Sn (0.333, 0.667, 0.228): 3 Ni at 2.64 Å, 3 Au at 2.89 Å, 6 Sn at 3.27 Å
   Au (0.667, 0.333, 0.500): 6 Sn at 2.89 Å, 6 Au at 3.27 Å

* * *

MAuSn in P6_3mc (No. 186): M = La, Ce, Pr, Nd, Sm, Gd, Tb, Dy, Ho, Er, Tm and Lu (±1.2 kcal/mol per atom)

| compound | a (Å) | c (Å) | volume per formula unit (Å³) | formation energy (kcal/mol) |
| --- | --- | --- | --- | --- |
| LaAuSn | 4.717 | 7.852 | 75.7 | -65 |
| CeAuSn | 4.714 | 7.663 | 73.7 | -64 |
| PrAuSn | 4.688 | 7.592 | 72.3 | -66 |
| NdAuSn | 4.675 | 7.539 | 71.3 | -65 |
| SmAuSn | 4.654 | 7.454 | 69.9 | -65 |
| GdAuSn | 4.640 | 7.378 | 68.8 | -64 |
| TbAuSn | 4.626 | 7.344 | 68.1 | -64 |
| DyAuSn | 4.615 | 7.328 | 67.6 | -64 |
| HoAuSn | 4.604 | 7.307 | 67.1 | -63 |
| ErAuSn | 4.593 | 7.294 | 66.6 | -63 |
| TmAuSn | 4.587 | 7.279 | 66.3 | -61 |
| LuAuSn | 4.566 | 7.244 | 65.4 | -58 |

* * *

Relaxed crystal structures

KAu3Sn3
Space group Pmmn (No. 59), 14 atoms in the conventional cell, origin choice 2
Cell: a = 4.649 Å, b = 7.576 Å, c = 9.226 Å
K ×2 at 0.2500 0.7500 0.7610; neighbours 10 Au at 3.35–4.18 Å, 10 Sn at 3.48–4.01 Å, 2 K at 4.65 Å
Sn ×4 at 0.7500 0.4536 0.6222; neighbours 4 Au at 2.75–2.86 Å, 3 Sn at 3.08–3.31 Å, 3 K at 3.48–3.86 Å
Sn ×2 at 0.2500 0.2500 0.8842; neighbours 7 Au at 2.84–2.90 Å, 4 K at 3.95–4.01 Å
Au ×4 at 0.7500 0.0394 0.9197; neighbours 4 Sn at 2.75–2.84 Å, 3 Au at 2.82–3.19 Å, 3 K at 3.35–3.51 Å
Au ×2 at 0.2500 0.2500 0.5697; neighbours 7 Sn at 2.83–2.90 Å, 4 K at 3.83–4.18 Å
Volume 162.5 Å³ per formula unit, formation energy -37 kcal/mol

---

MgFe6O6F6
Space group P1 (No. 1), 19 atoms in the conventional cell
Cell: a = 3.046 Å, b = 4.952 Å, c = 14.289 Å, α = 90.18 °, β = 90.50 °, γ = 90.99 °
Mg ×1 at 0.4978 0.0019 0.8218; neighbours 3 F at 1.98–2.00 Å, 3 O at 2.01–2.16 Å
Fe ×1 at 0.9912 0.9710 0.0130; neighbours 3 O at 1.95–2.17 Å, 3 F at 2.06–2.24 Å
Fe ×1 at 0.5715 0.4392 0.9377; neighbours 3 O at 1.83–2.06 Å, 1 F at 2.21 Å
Fe ×1 at 0.9911 0.9866 0.6264; neighbours 2 O at 1.88 Å, 4 F at 1.98–2.11 Å
Fe ×1 at 0.4760 0.5494 0.4761; neighbours 3 O at 1.87–1.96 Å, 3 F at 2.06–2.21 Å
Fe ×1 at 0.9793 0.9820 0.3211; neighbours 4 O at 1.91–1.99 Å, 2 F at 2.14–2.19 Å
Fe ×1 at 0.4734 0.4885 0.1967; neighbours 3 O at 1.88 Å, 3 F at 2.13–2.21 Å
O ×1 at 0.4978 0.8052 0.9444; neighbours 3 Fe at 1.83–2.02 Å, 1 Mg at 2.01 Å
O ×1 at 0.0265 0.2265 0.8901; neighbours 3 Fe at 1.89–2.17 Å, 2 Mg at 2.08–2.16 Å
O ×1 at 0.4848 0.8039 0.5819; neighbours 3 Fe at 1.88–1.96 Å
O ×1 at 0.9776 0.7030 0.4211; neighbours 3 Fe at 1.87–1.99 Å
O ×1 at 0.4734 0.8166 0.2639; neighbours 3 Fe at 1.88–1.91 Å
O ×1 at 0.9714 0.3032 0.2416; neighbours 3 Fe at 1.89–1.96 Å
F ×1 at 0.9892 0.8169 0.7580; neighbours 2 Mg at 1.99 Å, 1 Fe at 2.06 Å
F ×1 at 0.4977 0.1918 0.7001; neighbours 1 Mg at 1.98 Å, 2 Fe at 2.11 Å
F ×1 at 0.9871 0.3149 0.5481; neighbours 3 Fe at 1.98–2.21 Å
F ×1 at 0.4765 0.1959 0.3991; neighbours 3 Fe at 2.06–2.19 Å
F ×1 at 0.9715 0.6638 0.1113; neighbours 3 Fe at 2.07–2.14 Å
F ×1 at 0.4580 0.2259 0.0715; neighbours 4 Fe at 2.06–2.24 Å
Volume 215.5 Å³ per formula unit, formation energy -940 kcal/mol

* * *

Relaxed crystal structures (±5 kJ/mol per atom)

### Sr3Au8Sn3
Space group C2/m (No. 12), 28 atoms in the conventional cell
Cell: a = 16.999 Å, b = 4.646 Å, c = 9.621 Å, β = 124.44 °
Sr ×4 at 0.1989 0.5000 0.7238; neighbours 11 Au at 3.19–3.81 Å, 5 Sn at 3.39–3.64 Å, 3 Sr at 4.23–4.65 Å
Sr ×2 at 0.0000 0.0000 0.0000; neighbours 12 Au at 3.17–3.76 Å, 4 Sn at 3.64 Å, 4 Sr at 4.23–4.65 Å
Sn ×2 at 0.0000 0.0000 0.5000; neighbours 8 Au at 2.78–2.98 Å, 4 Sr at 3.64 Å
Sn ×4 at 0.3281 0.0000 0.6786; neighbours 5 Au at 2.68–2.80 Å, 5 Sr at 3.39–3.64 Å
Au ×4 at 0.8750 0.0000 0.1493; neighbours 5 Au at 2.75–3.19 Å, 1 Sn at 2.79 Å, 4 Sr at 3.17–3.44 Å
Au ×4 at 0.1335 0.0000 0.4199; neighbours 4 Sn at 2.72–2.80 Å, 2 Au at 2.95 Å, 4 Sr at 3.33–3.81 Å
Au ×4 at 0.9961 0.5000 0.6894; neighbours 3 Sn at 2.80–2.98 Å, 5 Au at 2.84–2.96 Å, 4 Sr at 3.27–3.76 Å
Au ×4 at 0.6576 0.0000 0.0288; neighbours 1 Sn at 2.68 Å, 4 Au at 2.75–3.19 Å, 5 Sr at 3.23–3.44 Å
Volume 313.3 Å³ per formula unit, formation energy −700 kJ/mol

---

### Tb2Au2Sn
Space group P4/mbm (No. 127), 10 atoms in the conventional cell
Cell: a = 7.734 Å, c = 3.831 Å
Tb ×4 at 0.1712 0.6712 0.5000; neighbours 6 Au at 2.92–3.02 Å, 4 Sn at 3.45 Å, 7 Tb at 3.75–4.05 Å
Sn ×2 at 0.0000 0.0000 0.0000; neighbours 4 Au at 3.05 Å, 8 Tb at 3.45 Å
Au ×4 at 0.6273 0.1273 0.0000; neighbours 1 Au at 2.78 Å, 6 Tb at 2.92–3.02 Å, 2 Sn at 3.05 Å
Volume 114.6 Å³ per formula unit, formation energy −416 kJ/mol
Same arrangement of atoms: Er2Ni2Sn, Y2Cu2Cd, Sm2Pd2Cd, Tb2Ni2Sn

---

### TbAuSn
Space group P6_3mc (No. 186), 6 atoms in the conventional cell
Cell: a = 4.626 Å, c = 7.344 Å
Tb ×2 at 0.0000 0.0000 0.2486; neighbours 6 Au at 2.99–3.54 Å, 6 Sn at 3.13–3.36 Å, 8 Tb at 3.67–4.63 Å
Sn ×2 at 0.6667 0.3333 0.9703; neighbours 4 Au at 2.76–2.97 Å, 6 Tb at 3.13–3.36 Å
Au ×2 at 0.3333 0.6667 0.0655; neighbours 4 Sn at 2.76–2.97 Å, 6 Tb at 2.99–3.54 Å
Volume 68.1 Å³ per formula unit, formation energy −267 kJ/mol
Same arrangement of atoms: CeCdTl, PrAuSn, ErCuSn, GdCuSn

* * *

Crystal structures of AuSn (±7 meV/atom)

A) P6_3/mmc, 44.0 Å³ per formula unit, energy above the lowest 0 meV/atom
   Sn: 6 Au at 2.84 Å
   Au: 2 Au at 2.76 Å, 6 Sn at 2.84 Å

B) P-1, 44.1 Å³ per formula unit, energy above the lowest 69 meV/atom
   Sn: 6 Au at 2.80 Å
   Au: 6 Sn at 2.80 Å

* * *

Relaxed crystal structure (±1.2 kcal/mol per atom)

### NaAuSn
Space group Pnma (No. 62), 12 atoms in the conventional cell
Cell: a = 7.433 Å, b = 4.499 Å, c = 8.073 Å
Na ×4 at 0.0169 0.2500 0.8306
Sn ×4 at 0.6570 0.2500 0.0581
Au ×4 at 0.7088 0.7500 0.8683
Volume 67.5 Å³ per formula unit, formation energy -21 kcal/mol